Relaxed crystal structures (computed, machine-learned potential, ±0.05 eV per atom)

### Dy2P4O13
Space group P2_1/c (No. 14), 76 atoms in the conventional cell
Cell: a = 9.239 Å, b = 8.694 Å, c = 13.931 Å, β = 108.95 °
Dy ×4 at 0.4719 0.0177 0.2759
Dy ×4 at 0.0573 0.9767 0.2788
P ×4 at 0.2892 0.7755 0.0572
P ×4 at 0.2269 0.2625 0.1670
P ×4 at 0.2742 0.6988 0.3447
P ×4 at 0.9601 0.7650 0.0472
O ×4 at 0.3819 0.6317 0.0825
O ×4 at 0.3237 0.8945 0.1376
O ×4 at 0.3942 0.2943 0.1823
O ×4 at 0.3653 0.5921 0.3034
O ×4 at 0.3101 0.6471 0.4604
O ×4 at 0.1134 0.7289 0.0211
O ×4 at 0.2294 0.1353 0.2432
O ×4 at 0.3114 0.8705 0.3444
O ×4 at 0.1538 0.1824 0.0587
O ×4 at 0.1328 0.3992 0.1713
O ×4 at 0.9843 0.9002 0.1159
O ×4 at 0.1008 0.6890 0.2941
O ×4 at 0.0959 0.1205 0.4204
Volume 264.6 Å³ per formula unit, formation energy -56.99 eV per formula unit

### Na4RuH20N2S4O18
Space group P2_1/c (No. 14), 98 atoms in the conventional cell
Cell: a = 9.432 Å, b = 6.272 Å, c = 16.256 Å, β = 100.50 °
Na ×4 at 0.5339 0.6187 0.7306
Na ×4 at 0.1148 0.3595 0.7849
H ×4 at 0.3993 0.3788 0.5375
H ×4 at 0.2786 0.2843 0.4616
H ×4 at 0.4261 0.3892 0.4407
H ×4 at 0.8177 0.1498 0.5445
H ×4 at 0.8400 0.3842 0.6999
H ×4 at 0.8204 0.4684 0.7863
H ×4 at 0.1710 0.2617 0.6260
H ×4 at 0.2099 0.4972 0.6327
H ×4 at 0.0130 0.2904 0.9459
H ×4 at 0.0197 0.0785 0.9015
Ru ×2 at 0.5000 0.0000 0.5000
S ×4 at 0.6269 0.1130 0.6294
S ×4 at 0.6735 0.1180 0.4265
N ×4 at 0.3873 0.2959 0.4828
O ×4 at 0.5644 0.3073 0.6612
O ×4 at 0.6288 0.9390 0.6929
O ×4 at 0.7854 0.1621 0.6300
O ×4 at 0.8291 0.1278 0.4836
O ×4 at 0.7018 0.9739 0.3591
O ×4 at 0.6447 0.3356 0.3927
O ×4 at 0.8788 0.4867 0.7434
O ×4 at 0.1332 0.3984 0.6397
O ×4 at 0.0715 0.2123 0.9132
Volume 472.7 Å³ per formula unit, formation energy -61.06 eV per formula unit

### Re3Ni2P5
Space group Imm2 (No. 44), 40 atoms in the conventional cell
Cell: a = 3.118 Å, b = 5.790 Å, c = 30.056 Å
Re ×2 at 0.5000 0.0000 0.2981
Re ×2 at 0.0000 0.5000 0.3992
Re ×2 at 0.0000 0.5000 0.0027
Re ×2 at 0.5000 0.0000 0.1003
Re ×2 at 0.0000 0.5000 0.1996
Re ×2 at 0.0000 0.0000 0.3839
Ni ×2 at 0.5000 0.5000 0.4795
Ni ×2 at 0.5000 0.5000 0.0816
Ni ×2 at 0.0000 0.0000 0.1786
Ni ×2 at 0.5000 0.5000 0.2779
P ×4 at 0.0000 0.2037 0.0549
P ×4 at 0.5000 0.7044 0.1541
P ×4 at 0.0000 0.2083 0.2541
P ×4 at 0.5000 0.7167 0.3558
P ×4 at 0.0000 0.2079 0.4554
Volume 135.6 Å³ per formula unit, formation energy -1.92 eV per formula unit